Polymorphs of CaCr2S4 (calculated, machine-learned potential, ±7 meV/atom)

1) Imma, 133.9 Å³ per formula unit, energy above the lowest 0 meV/atom
   Ca: 6 S at 2.68–2.72 Å
   Cr: 6 S at 2.45 Å
   Cr: 6 S at 2.40–2.43 Å
   S: 3 Cr at 2.40–2.45 Å, 1 Ca at 2.68 Å
   S: 3 Cr at 2.43–2.45 Å, 2 Ca at 2.72 Å

2) Imma, 140.1 Å³ per formula unit, energy above the lowest 245 meV/atom
   Ca: 6 S at 2.69–2.72 Å
   Cr: 4 S at 2.25–2.37 Å
   Cr: 6 S at 2.44–2.47 Å
   S: 3 Cr at 2.37–2.47 Å, 1 Ca at 2.72 Å
   S: 2 Cr at 2.25–2.44 Å, 2 Ca at 2.69 Å

3) Fd-3m, 144.4 Å³ per formula unit, energy above the lowest 73 meV/atom
   Ca: 4 S at 2.61 Å
   Cr: 6 S at 2.44 Å
   S: 3 Cr at 2.44 Å, 1 Ca at 2.61 Å


Polymorphs of Ca8Mn7CrO22 (±6 kcal/mol)

a) P1, 425.4 Å³ per formula unit, relative energy 5.3 kcal/mol
   Ca: 8 to 10 O at 2.23–3.14 Å
   Mn: 5 to 6 O at 1.83–2.22 Å
   Cr: 5 O at 1.73–1.97 Å
   O: 0 to 1 Cr at 1.73–1.97 Å, 1 to 2 Mn at 1.83–2.22 Å, 2 to 4 Ca at 2.23–3.14 Å

b) P1, 427.6 Å³ per formula unit, relative energy 0.0 kcal/mol
   Ca: 6 to 12 O at 2.23–3.15 Å
   Mn: 4 to 6 O at 1.82–2.26 Å
   Cr: 4 to 6 O at 1.69–2.12 Å
   O: 0 to 2 Mn at 1.82–2.26 Å, 2 to 4 Ca at 2.23–3.15 Å, 0 to 2 Cr at 1.69–2.12 Å


Polymorphs of CaCr4P4O16 (±4 kcal/mol)

1) P1, 304.1 Å³ per formula unit, energy above the lowest 0.0 kcal/mol; a = 5.559 Å, b = 6.314 Å, c = 9.254 Å, α = 75.9 °, β = 79.1 °, γ = 77.2 °
   Ca: 7 O at 2.38–2.57 Å
   Cr: 5 to 6 O at 1.90–2.46 Å
   P: 4 O at 1.50–1.59 Å
   O: 1 P at 1.50–1.59 Å, 1 to 2 Cr at 1.90–2.46 Å, 0 to 1 Ca at 2.38–2.57 Å

2) P1, 303.1 Å³ per formula unit, energy above the lowest 8.4 kcal/mol; a = 5.483 Å, b = 6.326 Å, c = 9.211 Å, α = 76.4 °, β = 82.2 °, γ = 78.7 °
   Ca: 8 O at 2.40–2.58 Å
   Cr: 5 to 6 O at 1.93–2.47 Å
   P: 4 O at 1.48–1.60 Å
   O: 1 P at 1.48–1.60 Å, 1 to 2 Cr at 1.93–2.47 Å, 0 to 1 Ca at 2.40–2.58 Å


Polymorphs of Li2CoCrO4 (±7 meV/atom)

a) I-4m2, 65.1 Å³ per formula unit, energy above the lowest 89 meV/atom; a = 3.941 Å, c = 8.386 Å
   Li (0.000, 0.000, 0.500): 6 O at 1.98–2.24 Å
   Li (0.000, 0.500, 0.250): 6 O at 1.98–2.28 Å
   Cr (0.500, 0.500, 0.500): 6 O at 1.95–1.98 Å
   Co (0.000, 0.500, 0.750): 6 O at 1.92–1.98 Å
   O (0.500, 0.500, 0.267): 1 Cr at 1.95 Å, 2 Co at 1.98 Å, 3 Li at 1.98–2.24 Å
   O (0.500, 0.000, 0.479): 1 Co at 1.92 Å, 2 Cr at 1.98 Å, 3 Li at 1.98–2.28 Å

b) P2/m, 65.9 Å³ per formula unit, energy above the lowest 0 meV/atom; a = 4.911 Å, b = 2.847 Å, c = 4.993 Å, β = 109.2 °
   Li (0.500, 0.500, 0.000): 6 O at 2.11 Å
   Li (0.000, 0.000, 0.000): 6 O at 2.07 Å
   Cr (0.500, 0.000, 0.500): 6 O at 1.97 Å
   Co (0.000, 0.500, 0.500): 6 O at 1.93 Å
   O (0.233, 0.000, 0.721): 2 Co at 1.93 Å, 1 Cr at 1.97 Å, 3 Li at 2.07–2.12 Å
   O (0.748, 0.500, 0.727): 1 Co at 1.93 Å, 2 Cr at 1.97 Å, 3 Li at 2.08–2.11 Å

c) Imma, 65.6 Å³ per formula unit, energy above the lowest 1 meV/atom; a = 5.687 Å, b = 5.733 Å, c = 8.052 Å
   Li (0.000, 0.000, 0.000): 6 O at 2.06 Å
   Li (0.250, 0.250, 0.250): 6 O at 2.09–2.11 Å
   Cr (0.500, 0.000, 0.000): 6 O at 1.97 Å
   Co (0.750, 0.250, 0.750): 6 O at 1.93 Å
   O (0.738, 0.250, 0.990): 1 Co at 1.93 Å, 2 Cr at 1.97 Å, 3 Li at 2.07–2.09 Å
   O (0.500, 0.022, 0.756): 2 Co at 1.93 Å, 1 Cr at 1.97 Å, 3 Li at 2.06–2.11 Å